Relaxed crystal structure (computed, ±1.2 kcal/mol per atom)

### Be2CrPt
Space group Fm-3m (No. 225), 16 atoms in the conventional cell
Cell: a = 5.583 Å
Be ×8 at 0.7500 0.7500 0.7500; neighbours 4 Cr at 2.42 Å, 4 Pt at 2.42 Å
Cr ×4 at 0.5000 0.0000 0.0000; neighbours 8 Be at 2.42 Å, 6 Pt at 2.79 Å
Pt ×4 at 0.0000 0.0000 0.0000; neighbours 8 Be at 2.42 Å, 6 Cr at 2.79 Å
Volume 43.5 Å³ per formula unit, formation energy −40 kcal/mol
Same arrangement of atoms: LiAuZn2, EuHg2In, EuCdTl2, NaAuZn2

Relaxed crystal structures (±0.05 eV/atom)

KBaMg14
Space group Cm (No. 8), 32 atoms in the conventional cell
Cell: a = 6.534 Å, b = 10.174 Å, c = 12.878 Å, β = 97.35 °
K ×2 at 0.9824 0.0000 0.1783; neighbours 4 Ba at 3.27–5.09 Å, 11 Mg at 3.49–4.03 Å
Ba ×2 at 0.4833 0.0000 0.1825; neighbours 4 K at 3.27–5.09 Å, 11 Mg at 3.50–4.07 Å
Mg ×2 at 0.8543 0.0000 0.6705; neighbours 12 Mg at 3.13–3.28 Å
Mg ×2 at 0.3559 0.0000 0.6698; neighbours 12 Mg at 3.13–3.28 Å
Mg ×4 at 0.6936 0.7497 0.0248; neighbours 6 Mg at 3.06–3.27 Å, 2 K at 3.60 Å, 2 Ba at 3.63 Å
Mg ×4 at 0.5864 0.7489 0.5964; neighbours 12 Mg at 3.12–3.32 Å
Mg ×2 at 0.5507 0.5000 0.4518; neighbours 10 Mg at 3.13–3.27 Å, 1 K at 3.49 Å
Mg ×2 at 0.6614 0.5000 0.8904; neighbours 10 Mg at 3.07–3.28 Å, 1 K at 4.03 Å, 1 Ba at 4.07 Å
Mg ×2 at 0.5515 0.0000 0.4567; neighbours 10 Mg at 3.12–3.27 Å, 1 Ba at 3.50 Å
Mg ×2 at 0.6598 0.0000 0.8921; neighbours 10 Mg at 3.06–3.28 Å, 1 K at 4.00 Å, 1 Ba at 4.05 Å
Mg ×4 at 0.7800 0.7497 0.3700; neighbours 8 Mg at 3.20–3.32 Å, 2 Ba at 3.86 Å, 2 K at 3.89 Å
Mg ×4 at 0.8906 0.7494 0.8128; neighbours 12 Mg at 3.13–3.27 Å
Volume 424.5 Å³ per formula unit, formation energy 0.065 eV/atom

Na6Mg4Nb4Si5S7O48
Space group P1 (No. 1), 222 atoms in the conventional cell
Cell: a = 8.765 Å, b = 15.139 Å, c = 22.077 Å, α = 90.33 °, β = 90.09 °, γ = 90.06 °
Na: neighbours 4 to 8 O at 2.19–3.04 Å
Mg: neighbours 6 O at 1.88–2.45 Å
Nb: neighbours 6 O at 1.79–2.25 Å
Si: neighbours 4 O at 1.54–1.76 Å
S: neighbours 4 O at 1.43–1.53 Å
O: neighbours 0 to 1 Si at 1.54–1.76 Å, 0 to 1 Nb at 1.79–2.25 Å, 0 to 3 Na at 2.19–3.04 Å, 0 to 1 S at 1.43–1.53 Å, 0 to 1 Mg at 1.88–2.45 Å
Volume 976.5 Å³ per formula unit, formation energy -2.374 eV/atom

BaPtGe
Space group P2_13 (No. 198), 12 atoms in the conventional cell
Cell: a = 6.728 Å
Ba ×4 at 0.6364 0.6364 0.6364; neighbours 7 Pt at 3.20–3.99 Å, 7 Ge at 3.42–3.77 Å, 6 Ba at 4.13 Å
Ge ×4 at 0.8426 0.1574 0.6574; neighbours 3 Pt at 2.42 Å, 7 Ba at 3.42–3.77 Å
Pt ×4 at 0.9108 0.9108 0.9108; neighbours 3 Ge at 2.42 Å, 7 Ba at 3.20–3.99 Å
Volume 76.1 Å³ per formula unit, formation energy -0.899 eV/atom
Same arrangement of atoms: LaRhSi, SrPtGe, CeRhSi, EuPtGe

Sr2FeH6
Space group Fm-3m (No. 225), 36 atoms in the conventional cell
Cell: a = 7.357 Å
Sr ×8 at 0.7500 0.2500 0.7500; neighbours 12 H at 2.61 Å
Fe ×4 at 0.5000 0.5000 0.5000; neighbours 6 H at 1.62 Å
H ×24 at 0.0000 0.5000 0.7798; neighbours 1 Fe at 1.62 Å, 4 Sr at 2.61 Å
Volume 99.5 Å³ per formula unit, formation energy -0.546 eV/atom
Same arrangement of atoms: Eu2FeH6, K2SiF6, Eu2RuH6, Rb2PdF6

ZnC2O4
Space group P2_1/c (No. 14), 14 atoms in the conventional cell
Cell: a = 5.331 Å, b = 5.051 Å, c = 6.095 Å, β = 119.82 °
Zn ×2 at 0.0000 0.0000 0.5000; neighbours 6 O at 1.98–2.27 Å
C ×4 at 0.5444 0.1209 0.5889; neighbours 2 O at 1.25 Å, 1 C at 1.54 Å
O ×4 at 0.3574 0.2843 0.1324; neighbours 1 C at 1.25 Å, 1 Zn at 1.98 Å
O ×4 at 0.2014 0.7940 0.3237; neighbours 1 C at 1.26 Å, 2 Zn at 2.13–2.27 Å
Volume 71.2 Å³ per formula unit, formation energy -1.454 eV/atom

Bi3P2O10
Space group P1 (No. 1), 30 atoms in the conventional cell
Cell: a = 6.649 Å, b = 7.449 Å, c = 9.608 Å, α = 75.27 °, β = 89.72 °, γ = 65.15 °
Bi ×1 at 0.1744 0.8261 0.6601; neighbours 5 O at 2.11–2.46 Å
Bi ×1 at 0.6875 0.6266 0.4889; neighbours 7 O at 2.25–2.68 Å
Bi ×1 at 0.5455 0.3232 0.8863; neighbours 6 O at 2.13–2.69 Å
Bi ×1 at 0.3901 0.7788 0.0335; neighbours 6 O at 2.22–2.62 Å
Bi ×1 at 0.3506 0.3347 0.5350; neighbours 8 O at 2.16–2.89 Å
Bi ×1 at 0.7739 0.2328 0.2676; neighbours 5 O at 1.94–2.25 Å
P ×1 at 0.6718 0.8918 0.7415; neighbours 4 O at 1.52–1.56 Å
P ×1 at 0.3263 0.0801 0.2647; neighbours 4 O at 1.50–1.60 Å
P ×1 at 0.0376 0.2512 0.7644; neighbours 4 O at 1.52–1.55 Å
P ×1 at 0.9797 0.7374 0.2601; neighbours 4 O at 1.50–1.62 Å
O ×1 at 0.6254 0.3978 0.4037; neighbours 3 Bi at 1.99–2.36 Å
O ×1 at 0.9119 0.9800 0.1897; neighbours 1 P at 1.62 Å, 1 Bi at 2.05 Å
O ×1 at 0.6339 0.8519 0.9003; neighbours 1 P at 1.52 Å, 1 Bi at 2.22 Å
O ×1 at 0.7736 0.6976 0.2482; neighbours 1 P at 1.53 Å, 1 Bi at 2.36 Å
O ×1 at 0.4870 0.8958 0.6421; neighbours 1 P at 1.55 Å, 3 Bi at 2.34–2.89 Å
O ×1 at 0.1642 0.6331 0.1772; neighbours 1 P at 1.50 Å, 1 Bi at 2.43 Å
O ×1 at 0.5022 0.1331 0.3328; neighbours 1 P at 1.57 Å, 2 Bi at 2.25–2.69 Å
O ×1 at 0.9835 0.2838 0.6014; neighbours 1 P at 1.54 Å, 2 Bi at 2.44–2.67 Å
O ×1 at 0.3634 0.8624 0.3501; neighbours 1 P at 1.53 Å, 1 Bi at 2.27 Å
O ×1 at 0.1150 0.0193 0.8417; neighbours 1 P at 1.55 Å, 2 Bi at 2.36–2.46 Å
O ×1 at 0.2313 0.3115 0.7698; neighbours 1 P at 1.54 Å, 2 Bi at 2.38–2.42 Å
O ×1 at 0.0475 0.6864 0.4241; neighbours 1 P at 1.55 Å, 2 Bi at 2.50–2.66 Å
O ×1 at 0.4385 0.5297 0.6293; neighbours 4 Bi at 2.16–2.48 Å
O ×1 at 0.0910 0.2276 0.3052; neighbours 1 P at 1.60 Å, 1 Bi at 2.12 Å
O ×1 at 0.6346 0.4271 0.0795; neighbours 3 Bi at 1.94–2.35 Å
O ×1 at 0.3301 0.1133 0.1044; neighbours 1 P at 1.50 Å, 1 Bi at 2.62 Å
O ×1 at 0.3351 0.6376 0.8690; neighbours 3 Bi at 2.11–2.22 Å
O ×1 at 0.8363 0.3819 0.8276; neighbours 1 P at 1.52 Å, 1 Bi at 2.20 Å
O ×1 at 0.6627 0.1111 0.6880; neighbours 1 P at 1.56 Å, 2 Bi at 2.26–2.69 Å
O ×1 at 0.8954 0.7363 0.7139; neighbours 1 P at 1.53 Å, 1 Bi at 2.24 Å
Volume 207.4 Å³ per formula unit, formation energy -1.790 eV/atom

CaFe8O12
Space group P1 (No. 1), 21 atoms in the conventional cell
Cell: a = 5.112 Å, b = 5.828 Å, c = 7.534 Å, α = 83.48 °, β = 89.91 °, γ = 89.77 °
Ca ×1 at 0.2548 0.6625 0.4364; neighbours 6 O at 2.13–2.49 Å
Fe ×1 at 0.2507 0.5946 0.9014; neighbours 6 O at 1.87–2.24 Å, 1 Fe at 2.57 Å
Fe ×1 at 0.2505 0.2028 0.7195; neighbours 6 O at 1.93–2.43 Å
Fe ×1 at 0.2507 0.2713 0.2561; neighbours 6 O at 1.93–2.15 Å, 1 Fe at 2.45 Å
Fe ×1 at 0.2332 0.9359 0.0882; neighbours 6 O at 1.96–2.22 Å, 2 Fe at 2.45–2.57 Å
Fe ×1 at 0.7533 0.4609 0.1039; neighbours 6 O at 1.97–2.31 Å
Fe ×1 at 0.7532 0.0499 0.4252; neighbours 6 O at 1.85–2.28 Å
Fe ×1 at 0.7513 0.4573 0.6054; neighbours 6 O at 1.86–2.20 Å
Fe ×1 at 0.7452 0.0468 0.9178; neighbours 6 O at 1.98–2.22 Å
O ×1 at 0.3984 0.5836 0.1507; neighbours 4 Fe at 1.99–2.22 Å, 1 Ca at 2.37 Å
O ×1 at 0.0821 0.9786 0.3209; neighbours 3 Fe at 1.92–1.96 Å, 1 Ca at 2.13 Å
O ×1 at 0.0930 0.5229 0.6914; neighbours 3 Fe at 1.87–2.02 Å, 1 Ca at 2.16 Å
O ×1 at 0.3980 0.9215 0.8489; neighbours 4 Fe at 1.96–2.05 Å
O ×1 at 0.5584 0.3883 0.8402; neighbours 5 Fe at 2.02–2.31 Å
O ×1 at 0.8970 0.1125 0.6715; neighbours 4 Fe at 1.93–2.15 Å
O ×1 at 0.9151 0.4096 0.3424; neighbours 4 Fe at 1.97–2.28 Å, 1 Ca at 2.44 Å
O ×1 at 0.5808 0.1162 0.1670; neighbours 5 Fe at 2.06–2.20 Å
O ×1 at 0.0543 0.2636 0.0042; neighbours 6 Fe at 2.11–2.43 Å
O ×1 at 0.6513 0.7540 0.5127; neighbours 2 Fe at 1.85 Å, 1 Ca at 2.19 Å
O ×1 at 0.9200 0.7501 0.9988; neighbours 4 Fe at 1.98–2.09 Å
O ×1 at 0.4462 0.2672 0.4973; neighbours 4 Fe at 1.95–2.13 Å, 1 Ca at 2.49 Å
Volume 223.0 Å³ per formula unit, formation energy -1.734 eV/atom

Ca3Zr2N4
Space group C2/c (No. 15), 36 atoms in the conventional cell
Cell: a = 16.807 Å, b = 7.036 Å, c = 6.436 Å, β = 96.05 °
Ca ×8 at 0.3688 0.6220 0.4293; neighbours 3 N at 2.31–2.42 Å
Ca ×4 at 0.5000 0.0898 0.2500; neighbours 2 N at 2.37 Å
Zr ×8 at 0.1852 0.6137 0.0585; neighbours 4 N at 2.06–2.12 Å
N ×8 at 0.3083 0.6257 0.0883; neighbours 2 Zr at 2.06 Å, 2 Ca at 2.31 Å
N ×8 at 0.1397 0.6002 0.3525; neighbours 2 Zr at 2.10–2.12 Å, 2 Ca at 2.37–2.42 Å
Volume 189.2 Å³ per formula unit, formation energy -1.154 eV/atom